## Crystal structures of Eu2SiO5 (calculated, machine-learned potential, ±1.2 kcal/mol)

a) P2_1/c, 104.9 Å³ per formula unit, relative energy 11.7 kcal/mol
   Eu: 7 O at 2.22–2.45 Å
   Eu: 8 O at 2.28–2.85 Å
   Si: 4 O at 1.62–1.67 Å
   O: 4 Eu at 2.22–2.41 Å
   O: 1 Si at 1.62 Å, 3 Eu at 2.43–2.85 Å
   O: 1 Si at 1.65 Å, 3 Eu at 2.38–2.54 Å
   O: 1 Si at 1.64 Å, 2 Eu at 2.36–2.44 Å
   O: 1 Si at 1.67 Å, 3 Eu at 2.34–2.42 Å
b) C2/c, 111.1 Å³ per formula unit, relative energy 0.0 kcal/mol
   Eu: 7 O at 2.26–3.06 Å
   Eu: 7 O at 2.27–2.61 Å
   Si: 4 O at 1.61–1.64 Å
   O: 1 Si at 1.63 Å, 2 Eu at 2.33 Å
   O: 1 Si at 1.63 Å, 3 Eu at 2.37–3.06 Å
   O: 1 Si at 1.61 Å, 2 Eu at 2.32–2.37 Å
   O: 1 Si at 1.64 Å, 3 Eu at 2.33–2.61 Å
   O: 4 Eu at 2.26–2.39 Å

* * *

## Crystal structures of EuSi2 (±0.5 kcal/mol)

A) P6/mmm, 61.7 Å³ per formula unit, energy above the lowest 2.8 kcal/mol; a = 4.049 Å, c = 4.349 Å
   Eu (0.000, 0.000, 0.000): 12 Si at 3.19 Å, 8 Eu at 4.05–4.35 Å
   Si (0.667, 0.333, 0.500): 3 Si at 2.34 Å, 6 Eu at 3.19 Å

B) I4_1/amd, 61.9 Å³ per formula unit, energy above the lowest 0.0 kcal/mol; a = 4.254 Å, c = 13.677 Å; origin choice 2
   Eu (0.000, 0.750, 0.125): 12 Si at 3.11–3.22 Å, 8 Eu at 4.03–4.25 Å
   Si (0.500, 0.250, 0.041): 3 Si at 2.30–2.40 Å, 6 Eu at 3.11–3.22 Å

* * *

## Crystal structures of Eu2SiO4 (±5 kJ/mol)

A) P2_1/c, 96.3 Å³ per formula unit, energy above the lowest 0.0 kJ/mol; a = 5.634 Å, b = 7.064 Å, c = 10.943 Å, β = 117.8 °
   Eu (0.314, 0.657, 0.077): 9 O at 2.39–3.23 Å
   Eu (0.971, 0.500, 0.697): 8 O at 2.51–2.75 Å
   Si (0.661, 0.779, 0.919): 4 O at 1.61–1.65 Å
   O (0.654, 0.231, 0.680): 1 Si at 1.63 Å, 5 Eu at 2.51–3.23 Å
   O (0.150, 0.178, 0.640): 1 Si at 1.64 Å, 4 Eu at 2.52–2.74 Å
   O (0.755, 0.682, 0.071): 1 Si at 1.65 Å, 5 Eu at 2.52–3.12 Å
   O (0.709, 0.005, 0.930): 1 Si at 1.61 Å, 3 Eu at 2.39–2.75 Å

B) Pnma, 95.6 Å³ per formula unit, energy above the lowest 4.5 kJ/mol; a = 7.057 Å, b = 5.541 Å, c = 9.777 Å
   Eu (0.346, 0.250, 0.575): 10 O at 2.39–3.16 Å
   Eu (0.005, 0.250, 0.304): 9 O at 2.50–3.01 Å
   Si (0.778, 0.250, 0.579): 4 O at 1.62–1.64 Å
   O (0.007, 0.250, 0.577): 1 Si at 1.62 Å, 4 Eu at 2.39–3.01 Å
   O (0.687, 0.250, 0.424): 1 Si at 1.64 Å, 5 Eu at 2.54–2.82 Å
   O (0.695, 0.490, 0.653): 1 Si at 1.62 Å, 5 Eu at 2.50–3.16 Å

* * *

## Isostructural EuE2Si2, E = Co, Rh and Ir, I4/mmm (No. 139) (±1.2 kcal/mol per atom)

| compound | a (Å) | c (Å) | volume per formula unit (Å³) | E–Si distance (Å) | formation energy (kcal/mol) |
| --- | --- | --- | --- | --- | --- |
| EuCo2Si2 | 3.911 | 9.892 | 75.7 | 2.29 | -69 |
| EuRh2Si2 | 4.082 | 10.134 | 84.4 | 2.38 | -110 |
| EuIr2Si2 | 4.085 | 10.127 | 84.5 | 2.39 | -104 |

* * *

## Crystal structures of BaSmEuWO6 (±1.5 kcal/mol)

A) P-1, 146.1 Å³ per formula unit, relative energy 0.0 kcal/mol; a = 5.911 Å, b = 5.929 Å, c = 8.338 Å, α = 89.6 °, β = 89.9 °, γ = 89.5 °
   Ba: 12 O at 2.69–3.52 Å
   Sm: 6 O at 2.27–2.30 Å
   Eu: 8 O at 2.55–3.08 Å
   W: 6 O at 1.96–1.98 Å
   O: 1 W at 1.96–1.98 Å, 1 Sm at 2.27–2.30 Å, 2 Ba at 2.69–3.52 Å, 1 to 2 Eu at 2.55–3.08 Å
B) F-43m, 148.5 Å³ per formula unit, relative energy 7.1 kcal/mol; a = 8.406 Å
   Ba: 12 O at 2.98 Å
   Sm: 6 O at 2.25 Å
   Eu: 12 O at 2.98 Å
   W: 6 O at 1.95 Å
   O: 1 W at 1.95 Å, 1 Sm at 2.25 Å, 2 Eu at 2.98 Å, 2 Ba at 2.98 Å
C) Pnn2, 146.5 Å³ per formula unit, relative energy 2.2 kcal/mol; a = 5.847 Å, b = 5.861 Å, c = 8.548 Å
   Ba: 12 O at 2.73–3.27 Å
   Sm: 6 O at 2.26–2.31 Å
   Eu: 8 O at 2.60–2.93 Å
   W: 6 O at 1.93–2.01 Å
   O: 1 W at 1.93–2.01 Å, 1 Sm at 2.26–2.31 Å, 1 to 2 Eu at 2.60–2.93 Å, 2 Ba at 2.73–3.27 Å

* * *

## Crystal structures of BaSmEuSbO6

A) F-43m, 149.4 Å³ per formula unit, relative energy 5.0 kcal/mol
   Ba: 12 O at 2.98 Å
   Sm: 6 O at 2.24 Å
   Eu: 12 O at 2.98 Å
   Sb: 6 O at 1.97 Å
   O: 1 Sb at 1.97 Å, 1 Sm at 2.24 Å, 2 Eu at 2.98 Å, 2 Ba at 2.98 Å
B) P222, 148.0 Å³ per formula unit, relative energy 0.0 kcal/mol
   Ba: 12 O at 2.73–3.37 Å
   Sm: 6 O at 2.25–2.29 Å
   Eu: 8 to 12 O at 2.57–3.29 Å
   Sb: 6 O at 1.97 Å
   O: 1 Sb at 1.97 Å, 1 Sm at 2.25–2.29 Å, 1 to 3 Ba at 2.73–3.37 Å, 1 to 3 Eu at 2.57–3.29 Å

* * *

## Crystal structures of SrSmEuVO6 (±6 kJ/mol)

1) F-43m, 136.7 Å³ per formula unit, energy above the lowest 98.2 kJ/mol
   Sr: 12 O at 2.90 Å
   Sm: 6 O at 2.22 Å
   Eu: 12 O at 2.90 Å
   V: 6 O at 1.87 Å
   O: 1 V at 1.87 Å, 1 Sm at 2.22 Å, 2 Sr at 2.90 Å, 2 Eu at 2.90 Å
2) P1, 133.9 Å³ per formula unit, energy above the lowest 0.0 kJ/mol
   Sr: 9 to 10 O at 2.37–3.32 Å
   Sm: 6 O at 2.21–2.34 Å
   Eu: 7 to 9 O at 2.25–3.27 Å
   V: 6 O at 1.78–2.09 Å
   O: 1 V at 1.78–2.09 Å, 0 to 2 Eu at 2.25–3.27 Å, 1 Sm at 2.21–2.34 Å, 1 to 3 Sr at 2.37–3.32 Å

* * *

## Crystal structures of KSmEuWO6 (±1.5 kcal/mol)

1) F-43m, 145.1 Å³ per formula unit, energy above the lowest 8.1 kcal/mol
   K: 12 O at 2.95 Å
   Sm: 6 O at 2.26 Å
   Eu: 12 O at 2.95 Å
   W: 6 O at 1.91 Å
   O: 1 W at 1.91 Å, 1 Sm at 2.26 Å, 2 K at 2.95 Å, 2 Eu at 2.95 Å

2) P4_2, 142.5 Å³ per formula unit, energy above the lowest 0.0 kcal/mol
   K: 12 O at 2.71–3.21 Å
   Sm: 6 O at 2.23–2.35 Å
   Eu: 8 O at 2.49–2.80 Å
   W: 6 O at 1.89–1.96 Å
   O: 1 W at 1.89–1.96 Å, 1 Sm at 2.23–2.35 Å, 1 to 2 Eu at 2.49–2.80 Å, 2 K at 2.71–3.21 Å